Ternary nitrides from Sr3N2 and nitrides of group 13 (calculated, ±0.4 eV)

| element | reaction | reaction energy per formula unit formed (eV) |
| --- | --- | --- |
| B | 3 BN + Sr3N2 ⟶ Sr3B3N5 | -1.31 |
| Al | 3 AlN + Sr3N2 ⟶ Sr3Al3N5 | -1.09 |
| Ga | 3 GaN + Sr3N2 ⟶ Sr3Ga3N5 | -1.10 |